## Crystal structures (calculated, ±0.05 eV per atom)

La2Au3Sb
Space group Pmm2 (No. 25), 6 atoms in the conventional cell
Cell: a = 3.895 Å, b = 4.601 Å, c = 8.258 Å
La ×1 at 0.0000 0.5000 0.9882; neighbours 10 Au at 3.26–3.34 Å, 2 Sb at 3.46 Å, 8 La at 3.89–4.90 Å
La ×1 at 0.0000 0.0000 0.5118; neighbours 8 Au at 3.27–3.47 Å, 4 Sb at 3.35 Å, 8 La at 3.89–4.90 Å
Sb ×1 at 0.5000 0.5000 0.3337; neighbours 3 Au at 2.70–2.74 Å, 6 La at 3.35–3.46 Å
Au ×1 at 0.5000 0.0000 0.8372; neighbours 3 Au at 2.69 Å, 6 La at 3.26–3.32 Å
Au ×1 at 0.5000 0.0000 0.1635; neighbours 1 Au at 2.69 Å, 2 Sb at 2.70 Å, 6 La at 3.34–3.47 Å
Au ×1 at 0.5000 0.5000 0.6655; neighbours 2 Au at 2.70 Å, 1 Sb at 2.74 Å, 6 La at 3.27–3.30 Å
Volume 148.0 Å³ per formula unit, formation energy -5.19 eV per formula unit

---

DyFe6Sn6
Space group Cmcm (No. 63), 52 atoms in the conventional cell
Cell: a = 8.885 Å, b = 18.612 Å, c = 5.395 Å
Dy ×4 at 0.5000 0.1280 0.2500; neighbours 8 Sn at 3.00–3.16 Å, 12 Fe at 3.45–3.51 Å
Fe ×8 at 0.2500 0.2500 0.5000; neighbours 4 Fe at 2.69 Å, 6 Sn at 2.70–2.81 Å, 2 Dy at 3.45 Å
Fe ×8 at 0.2530 0.0000 0.5000; neighbours 4 Fe at 2.69 Å, 6 Sn at 2.69–2.80 Å, 2 Dy at 3.51 Å
Fe ×8 at 0.2524 0.1250 0.7500; neighbours 4 Fe at 2.69 Å, 6 Sn at 2.69–2.81 Å, 2 Dy at 3.48 Å
Sn ×8 at 0.1627 0.1245 0.2500; neighbours 6 Fe at 2.80 Å, 7 Sn at 2.89–3.44 Å, 1 Dy at 3.00 Å
Sn ×4 at 0.5000 0.0418 0.7500; neighbours 6 Fe at 2.69 Å, 3 Sn at 3.11–3.13 Å, 3 Dy at 3.14–3.16 Å
Sn ×4 at 0.0000 0.0405 0.7500; neighbours 6 Fe at 2.73 Å, 9 Sn at 3.07–3.44 Å
Sn ×4 at 0.5000 0.2100 0.7500; neighbours 6 Fe at 2.70 Å, 2 Dy at 3.10 Å, 5 Sn at 3.13–3.40 Å
Sn ×4 at 0.0000 0.2052 0.7500; neighbours 6 Fe at 2.69–2.73 Å, 7 Sn at 3.07–3.41 Å, 1 Dy at 3.11 Å
Volume 223.0 Å³ per formula unit, formation energy -2.23 eV per formula unit